Crystal structure (calculated, from a machine-learned potential, ±5 kJ/mol per atom)

RbCN2
Space group I-42d (No. 122), 32 atoms in the conventional cell
Cell: a = 8.986 Å, c = 7.844 Å
Rb ×8; neighbours 8 N at 2.94–3.32 Å
C ×8; neighbours 2 N at 1.23 Å
N ×16; neighbours 1 C at 1.23 Å, 4 Rb at 2.94–3.32 Å
Volume 79.2 Å³ per formula unit, formation energy 44 kJ/mol

---

Polymorphs of RbMg6C (±1.2 kcal/mol)

A) Amm2, 226.3 Å³ per formula unit, energy above the lowest 5.4 kcal/mol
   Rb: 2 Rb at 3.45 Å, 6 Mg at 3.79–4.05 Å
   Mg: 1 C at 2.28 Å, 10 Mg at 2.83–3.45 Å
   Mg: 2 C at 2.26 Å, 6 Mg at 2.67–3.45 Å, 2 Rb at 4.05 Å
   Mg: 8 Mg at 2.91–3.45 Å, 2 Rb at 3.79 Å
   Mg: 8 Mg at 2.91–3.45 Å
   C: 6 Mg at 2.26–2.28 Å

B) Amm2, 197.1 Å³ per formula unit, energy above the lowest 0.0 kcal/mol
   Rb: 10 Mg at 3.33–4.16 Å, 2 Rb at 3.39 Å
   Mg: 2 C at 2.22 Å, 7 Mg at 2.74–3.39 Å, 1 Rb at 3.33 Å
   Mg: 8 Mg at 3.27–3.39 Å, 2 Rb at 4.16 Å
   Mg: 1 C at 2.35 Å, 8 Mg at 2.75–3.39 Å, 2 Rb at 3.66 Å
   Mg: 10 Mg at 3.25–3.39 Å, 2 Rb at 3.96 Å
   C: 6 Mg at 2.22–2.35 Å

C) Amm2, 207.4 Å³ per formula unit, energy above the lowest 14.3 kcal/mol
   Rb: 2 Rb at 3.33 Å, 10 Mg at 3.70–4.40 Å
   Mg: 9 Mg at 3.05–3.33 Å, 2 Rb at 4.29–4.40 Å
   Mg: 2 C at 2.33 Å, 7 Mg at 2.62–3.33 Å, 2 Rb at 3.74 Å
   Mg: 2 C at 2.21 Å, 8 Mg at 2.76–3.33 Å, 2 Rb at 3.70 Å
   Mg: 8 Mg at 3.23–3.33 Å
   C: 6 Mg at 2.21–2.33 Å

---

Crystal structures (±1.2 kcal/mol per atom)

RbHC2O4
Space group P2_1/c (No. 14), 32 atoms in the conventional cell
Cell: a = 4.298 Å, b = 13.624 Å, c = 7.283 Å, β = 98.91 °
Rb ×4 at 0.2762 0.0651 0.2416; neighbours 9 O at 2.83–3.61 Å
H ×4 at 0.6517 0.2715 0.4933; neighbours 1 O at 1.02 Å
C ×4 at 0.2034 0.3401 0.2840; neighbours 2 O at 1.24 Å, 1 C at 1.55 Å
C ×4 at 0.9264 0.3230 0.1234; neighbours 2 O at 1.22–1.31 Å, 1 C at 1.55 Å
O ×4 at 0.3602 0.2655 0.3411; neighbours 1 C at 1.25 Å, 1 Rb at 2.83 Å
O ×4 at 0.2434 0.4261 0.3400; neighbours 1 C at 1.24 Å, 3 Rb at 2.91–2.93 Å
O ×4 at 0.8452 0.2310 0.0943; neighbours 1 H at 1.02 Å, 1 C at 1.31 Å, 2 Rb at 3.01–3.61 Å
O ×4 at 0.2009 0.8918 0.4651; neighbours 1 C at 1.22 Å, 3 Rb at 2.91–3.24 Å
Volume 105.3 Å³ per formula unit, formation energy -270 kcal/mol

Rb2CrBrCl3
Space group Aea2 (No. 41), 28 atoms in the conventional cell
Cell: a = 7.172 Å, b = 7.172 Å, c = 16.061 Å
Rb ×4 at 0.0000 0.0000 0.1354; neighbours 1 Br at 3.32 Å, 8 Cl at 3.33–3.60 Å
Rb ×4 at 0.0000 0.5000 0.3604; neighbours 5 Cl at 3.30–3.41 Å, 4 Br at 3.60 Å
Cr ×4 at 0.0000 0.5000 0.0040; neighbours 5 Cl at 2.38–2.70 Å, 1 Br at 2.60 Å
Br ×4 at 0.0000 0.0000 0.3421; neighbours 1 Cr at 2.60 Å, 5 Rb at 3.32–3.60 Å
Cl ×4 at 0.0000 0.5000 0.1547; neighbours 1 Cr at 2.42 Å, 5 Rb at 3.30–3.60 Å
Cl ×8 at 0.7658 0.2657 0.0016; neighbours 2 Cr at 2.38–2.70 Å, 4 Rb at 3.33–3.41 Å
Volume 206.5 Å³ per formula unit, formation energy -300 kcal/mol

Ba2LaPaO6
Space group Fm-3m (No. 225), 40 atoms in the conventional cell
Cell: a = 9.010 Å
Ba ×8 at 0.2500 0.7500 0.2500; neighbours 12 O at 3.19 Å
La ×4 at 0.0000 0.0000 0.0000; neighbours 6 O at 2.35 Å
Pa ×4 at 0.5000 0.0000 0.0000; neighbours 6 O at 2.16 Å
O ×24 at 0.7395 0.0000 0.0000; neighbours 1 Pa at 2.16 Å, 1 La at 2.35 Å, 4 Ba at 3.19 Å
Volume 182.9 Å³ per formula unit, formation energy -817 kcal/mol

---

Crystal structure (±0.05 eV per atom)

RbMg6C
Space group Amm2 (No. 38), 16 atoms in the conventional cell
Cell: a = 3.327 Å, b = 8.248 Å, c = 15.112 Å
Rb ×2; neighbours 2 Rb at 3.33 Å, 10 Mg at 3.70–4.40 Å
Mg ×4; neighbours 9 Mg at 3.05–3.33 Å, 2 Rb at 4.29–4.40 Å
Mg ×4; neighbours 2 C at 2.33 Å, 7 Mg at 2.62–3.33 Å, 2 Rb at 3.74 Å
Mg ×2; neighbours 2 C at 2.21 Å, 8 Mg at 2.76–3.33 Å, 2 Rb at 3.70 Å
Mg ×2; neighbours 8 Mg at 3.23–3.33 Å
C ×2; neighbours 6 Mg at 2.21–2.33 Å
Volume 207.4 Å³ per formula unit, formation energy 3.21 eV per formula unit

---

Crystal structure (±5 kJ/mol per atom)

### RbCuC2
Space group P4_2/mmc (No. 131), 8 atoms in the conventional cell
Cell: a = 4.952 Å, c = 8.028 Å
Rb ×2 at 0.5000 0.5000 0.7500; neighbours 8 C at 3.25 Å, 6 Rb at 4.01–4.95 Å, 8 Cu at 4.04 Å
Cu ×2 at 0.0000 0.0000 0.0000; neighbours 2 C at 1.85 Å, 8 Rb at 4.04 Å
C ×4 at 0.3743 0.0000 0.5000; neighbours 1 C at 1.24 Å, 1 Cu at 1.85 Å, 4 Rb at 3.25 Å
Volume 98.4 Å³ per formula unit, formation energy 82 kJ/mol

---

Polymorphs of RbCSO3F3 (±7 meV/atom)

a) Cm, 138.1 Å³ per formula unit, energy above the lowest 0 meV/atom; a = 19.144 Å, b = 23.443 Å, c = 5.001 Å, β = 100.2 °
   Rb: 7 to 9 O at 2.82–3.68 Å, 1 to 2 F at 3.04–3.36 Å
   C: 3 F at 1.32–1.34 Å, 1 S at 1.83 Å
   S: 3 O at 1.44 Å, 1 C at 1.83 Å
   O: 1 S at 1.44 Å, 2 to 3 Rb at 2.82–3.68 Å
   F: 1 C at 1.32–1.34 Å, 0 to 1 Rb at 3.04–3.36 Å

b) P2_1, 139.0 Å³ per formula unit, energy above the lowest 1 meV/atom; a = 5.181 Å, b = 5.747 Å, c = 9.553 Å, β = 102.2 °
   Rb: 7 O at 2.83–3.11 Å, 1 F at 3.01 Å
   C: 3 F at 1.33 Å, 1 S at 1.83 Å
   S: 3 O at 1.44 Å, 1 C at 1.83 Å
   O: 1 S at 1.44 Å, 2 to 3 Rb at 2.83–3.11 Å
   F: 1 C at 1.33 Å, 0 to 1 Rb at 3.01 Å

---

Polymorphs of RbC2N3 (±0.9 kcal/mol)

A) P1, 107.1 Å³ per formula unit, energy above the lowest 15.0 kcal/mol; a = 8.427 Å, b = 8.430 Å, c = 13.667 Å, α = 102.9 °, β = 101.0 °, γ = 109.0 °
   Rb: 7 to 8 N at 2.96–3.48 Å
   C: 2 N at 1.17–1.31 Å
   N: 1 to 2 C at 1.17–1.31 Å, 1 to 3 Rb at 2.96–3.48 Å
B) P2_1/c, 97.4 Å³ per formula unit, energy above the lowest 0.0 kcal/mol; a = 3.826 Å, b = 12.213 Å, c = 25.237 Å, β = 97.8 °
   Rb: 7 to 9 N at 2.93–3.82 Å
   C: 2 to 3 N at 1.17–1.37 Å
   N: 1 to 2 C at 1.17–1.37 Å, 2 to 4 Rb at 2.93–3.82 Å
C) Pbcm, 104.0 Å³ per formula unit, energy above the lowest 14.5 kcal/mol; a = 8.547 Å, b = 6.518 Å, c = 7.468 Å
   Rb: 8 N at 2.93–3.11 Å
   C: 2 N at 1.17–1.31 Å
   N: 1 to 2 C at 1.17–1.31 Å, 2 to 4 Rb at 2.93–3.11 Å
D) C2/c, 107.1 Å³ per formula unit, energy above the lowest 15.0 kcal/mol; a = 13.725 Å, b = 9.780 Å, c = 14.363 Å, β = 117.3 °
   Rb: 7 to 8 N at 2.96–3.45 Å
   C: 2 N at 1.17–1.31 Å
   N: 1 to 2 C at 1.17–1.31 Å, 1 to 3 Rb at 2.96–3.45 Å

---

Polymorphs of RbMg14CO16 (±7 meV/atom)

A) P4mm, 322.2 Å³ per formula unit, relative energy 134 meV/atom
   Rb: 6 O at 2.08–2.44 Å
   Mg: 6 O at 1.96–2.41 Å
   C: 1 O at 1.20 Å
   O: 4 to 6 Mg at 1.96–2.41 Å, 0 to 2 Rb at 2.08–2.44 Å, 0 to 1 C at 1.20 Å

B) P1, 379.0 Å³ per formula unit, relative energy 0 meV/atom
   Rb: 5 O at 2.68–3.25 Å
   Mg: 5 to 6 O at 1.98–2.38 Å
   C: 3 O at 1.36–1.41 Å
   O: 3 to 6 Mg at 1.98–2.38 Å, 0 to 2 Rb at 2.68–3.25 Å, 0 to 1 C at 1.36–1.41 Å

---

Crystal structures (±0.05 eV per atom)

Rb2CoH8C2O10
Space group P2_1/c (No. 14), 46 atoms in the conventional cell
Cell: a = 7.025 Å, b = 6.331 Å, c = 12.238 Å, β = 114.73 °
Rb ×4 at 0.2568 0.6414 0.1759
Co ×2 at 0.5000 0.5000 0.5000
H ×4 at 0.6947 0.6571 0.3656
H ×4 at 0.7001 0.7966 0.4777
H ×4 at 0.2048 0.8170 0.4165
H ×4 at 0.0758 0.8928 0.8813
C ×4 at 0.7503 0.6500 0.1766
O ×4 at 0.2116 0.8347 0.9365
O ×4 at 0.6087 0.7877 0.9060
O ×4 at 0.6171 0.6977 0.6482
O ×4 at 0.8159 0.9327 0.7818
O ×4 at 0.8178 0.9208 0.6004
Volume 247.2 Å³ per formula unit, formation energy -33.29 eV per formula unit

---

SnBi3
Space group Fm-3m (No. 225), 16 atoms in the conventional cell
Cell: a = 7.774 Å
Sn ×4 at 0.5000 0.0000 0.5000
Bi ×8 at 0.2500 0.7500 0.7500
Bi ×4 at 0.5000 0.5000 0.5000
Volume 117.5 Å³ per formula unit, formation energy 0.47 eV per formula unit

---

CeIrIn5
Space group P4/mmm (No. 123), 7 atoms in the conventional cell
Cell: a = 4.626 Å, c = 7.441 Å
Ce ×1 at 0.5000 0.5000 0.0000
In ×4 at 0.0000 0.5000 0.6964
In ×1 at 0.0000 0.0000 0.0000
Ir ×1 at 0.5000 0.5000 0.5000
Volume 159.2 Å³ per formula unit, formation energy -3.74 eV per formula unit

---

YCr2O2
Space group P1 (No. 1), 20 atoms in the conventional cell
Cell: a = 5.483 Å, b = 7.076 Å, c = 7.356 Å, α = 104.26 °, β = 92.46 °, γ = 104.70 °
Y ×1 at 0.4615 0.6994 0.8897
Y ×1 at 0.9774 0.8734 0.7149
Y ×1 at 0.1656 0.3118 0.5170
Y ×1 at 0.2462 0.2884 0.0315
Cr ×1 at 0.7672 0.8826 0.3055
Cr ×1 at 0.2003 0.9274 0.2063
Cr ×1 at 0.7060 0.3206 0.7782
Cr ×1 at 0.2250 0.6735 0.3360
Cr ×1 at 0.6421 0.5418 0.3759
Cr ×1 at 0.8679 0.5406 0.0703
Cr ×1 at 0.6766 0.1510 0.1114
Cr ×1 at 0.4814 0.9302 0.5797
O ×1 at 0.8129 0.0935 0.5545
O ×1 at 0.3213 0.1576 0.7093
O ×1 at 0.6489 0.5327 0.6498
O ×1 at 0.9698 0.3845 0.2521
O ×1 at 0.4156 0.2364 0.2968
O ×1 at 0.8600 0.8020 0.0331
O ×1 at 0.3295 0.9763 0.9730
O ×1 at 0.2247 0.6765 0.6150
Volume 66.5 Å³ per formula unit, formation energy -8.41 eV per formula unit

---

TbRuRhSi2
Space group I-4m2 (No. 119), 10 atoms in the conventional cell
Cell: a = 4.091 Å, c = 9.701 Å
Tb ×2 at 0.0000 0.0000 0.5000
Si ×4 at 0.5000 0.5000 0.6275
Ru ×2 at 0.0000 0.5000 0.7500
Rh ×2 at 0.5000 0.0000 0.7500
Volume 81.2 Å³ per formula unit, formation energy -5.18 eV per formula unit

---

CaCu2O2
Space group I4_1/amd (No. 141), 20 atoms in the conventional cell, origin choice 2
Cell: a = 5.228 Å, c = 9.542 Å
Ca ×4 at 0.0000 0.2500 0.8750
Cu ×8 at 0.5000 0.0000 0.0000
O ×8 at 0.0000 0.2500 0.1130
Volume 65.2 Å³ per formula unit, formation energy -8.16 eV per formula unit

---

Crystal structures (±5 kJ/mol per atom)

### Rb2NaFeC6N6
Space group P2_1/c (No. 14), 32 atoms in the conventional cell
Cell: a = 7.040 Å, b = 7.743 Å, c = 12.457 Å, β = 122.90 °
Rb ×4 at 0.7177 0.9186 0.2470; neighbours 7 N at 2.97–3.59 Å
Na ×2 at 0.5000 0.0000 0.5000; neighbours 6 N at 2.45–2.49 Å
Fe ×2 at 0.0000 0.0000 0.0000; neighbours 6 C at 1.93 Å
C ×4 at 0.1013 0.0216 0.1774; neighbours 1 N at 1.17 Å, 1 Fe at 1.93 Å
C ×4 at 0.2574 0.1370 0.0366; neighbours 1 N at 1.17 Å, 1 Fe at 1.93 Å
C ×4 at 0.8269 0.2111 0.9567; neighbours 1 N at 1.17 Å, 1 Fe at 1.93 Å
N ×4 at 0.1631 0.0386 0.2847; neighbours 1 C at 1.17 Å, 1 Na at 2.45 Å, 2 Rb at 3.05–3.14 Å
N ×4 at 0.4143 0.2203 0.0612; neighbours 1 C at 1.17 Å, 1 Na at 2.48 Å, 3 Rb at 3.16–3.59 Å
N ×4 at 0.7179 0.3362 0.9299; neighbours 1 C at 1.17 Å, 1 Na at 2.49 Å, 2 Rb at 2.97–3.29 Å
Volume 285.0 Å³ per formula unit, formation energy -253 kJ/mol

### ErH
Space group P6_3/mmc (No. 194), 4 atoms in the conventional cell
Cell: a = 3.514 Å, c = 5.395 Å
Er ×2 at 0.6667 0.3333 0.7500; neighbours 6 H at 2.44 Å
H ×2 at 0.0000 0.0000 0.0000; neighbours 6 Er at 2.44 Å
Volume 28.9 Å³ per formula unit, formation energy -76 kJ/mol

### Li2Sr3Nb4O13
Space group I4/mmm (No. 139), 44 atoms in the conventional cell
Cell: a = 3.983 Å, c = 33.925 Å
Sr ×4 at 0.0000 0.0000 0.3775; neighbours 12 O at 2.64–2.95 Å
Sr ×2 at 0.0000 0.0000 0.5000; neighbours 12 O at 2.81 Å
Li ×4 at 0.0000 0.5000 0.2500; neighbours 4 O at 2.06 Å
Nb ×4 at 0.0000 0.0000 0.0594; neighbours 6 O at 1.98–2.02 Å
Nb ×4 at 0.0000 0.0000 0.1804; neighbours 6 O at 1.85–2.13 Å
O ×2 at 0.0000 0.0000 0.0000; neighbours 2 Nb at 2.02 Å, 4 Sr at 2.82 Å
O ×4 at 0.0000 0.0000 0.1177; neighbours 2 Nb at 1.98–2.13 Å, 4 Sr at 2.82 Å
O ×8 at 0.0000 0.5000 0.0583; neighbours 2 Nb at 1.99 Å, 4 Sr at 2.81–2.95 Å
O ×4 at 0.0000 0.0000 0.2350; neighbours 1 Nb at 1.85 Å, 4 Li at 2.06 Å
O ×8 at 0.0000 0.5000 0.1736; neighbours 2 Nb at 2.00 Å, 2 Sr at 2.64 Å
Volume 269.0 Å³ per formula unit, formation energy -6404 kJ/mol